## Mg2ZY, Z = Ce, Nd, Sm, Dy, Er and Tm, space group Fm-3m (No. 225) (calculated, machine-learned potential, ±0.05 eV/atom)

compound,a (Å),volume per formula unit (Å³),Z–Mg distance (Å),energy of formation (eV/atom)
Mg2CeY,7.664,112.6,3.32,-0.115
Mg2NdY,7.642,111.6,3.31,-0.119
Mg2SmY,7.614,110.3,3.30,-0.112
Mg2DyY,7.553,107.7,3.27,-0.108
Mg2ErY,7.529,106.7,3.26,-0.103
Mg2TmY,7.521,106.3,3.26,-0.096

---

## Mg2X3CrS8, X = La, Sm, Dy and Lu, space group R-3m (No. 166) (±3 kJ/mol per atom)

compound	a (Å)	c (Å)	X–S distance (Å)	formation energy (kJ/mol)
Mg2La3CrS8	8.011	19.146	2.80	-2401
Mg2Sm3CrS8	7.815	18.765	2.71	-2457
Mg2Dy3CrS8	7.726	18.550	2.67	-2541
Mg2Lu3CrS8	7.618	18.401	2.63	-2558

---

## Mg2J3CrS8, J = Sc, Y and La, space group R-3m (No. 166)

compound    a (Å)  c (Å)   J–S distance (Å)  energy of formation (kJ/mol)
Mg2Sc3CrS8  7.433  18.088  2.54              -2495
Mg2Y3CrS8   7.711  18.583  2.67              -2575
Mg2La3CrS8  8.011  19.146  2.80              -2401